Crystal structures (calculated, ±5 kJ/mol per atom)

### Na6CaZr3Si4S2O24
Space group P1 (No. 1), 120 atoms in the conventional cell
Cell: a = 9.048 Å, b = 9.074 Å, c = 22.754 Å, α = 89.51 °, β = 89.58 °, γ = 60.18 °
Na: neighbours 4 to 8 O at 2.22–3.02 Å
Ca: neighbours 6 O at 2.21–2.46 Å
Zr: neighbours 6 O at 1.93–2.43 Å
Si: neighbours 4 O at 1.57–1.67 Å
S: neighbours 4 O at 1.45–1.49 Å
O: neighbours 0 to 1 S at 1.45–1.49 Å, 0 to 1 Ca at 2.21–2.46 Å, 0 to 4 Na at 2.22–3.02 Å, 0 to 1 Si at 1.57–1.67 Å, 0 to 1 Zr at 1.93–2.43 Å
Volume 540.2 Å³ per formula unit, formation energy -10845 kJ/mol

---

### Na3InCl6
Space group Fm-3m (No. 225), 40 atoms in the conventional cell
Cell: a = 10.205 Å
Na ×8 at 0.7500 0.2500 0.7500
Na ×4 at 0.0000 0.0000 0.0000
In ×4 at 0.0000 0.5000 0.0000
Cl ×24 at 0.7426 0.0000 0.0000
Volume 265.7 Å³ per formula unit, formation energy -1630 kJ/mol
Same arrangement of atoms: Na3TmCl6, Na3YF6, Na3AsBr6, Li3ScCl6

---

### MnVO2F5
Space group C2 (No. 5), 36 atoms in the conventional cell
Cell: a = 12.787 Å, b = 7.237 Å, c = 5.630 Å, β = 113.06 °
Mn ×2 at 0.0000 0.5312 0.5000
Mn ×2 at 0.0000 0.8023 0.0000
V ×4 at 0.7659 0.2614 0.5312
O ×4 at 0.5137 0.4274 0.7805
O ×4 at 0.9899 0.5768 0.1958
F ×4 at 0.6440 0.1997 0.6094
F ×4 at 0.8798 0.3304 0.4171
F ×4 at 0.8365 0.7952 0.8164
F ×4 at 0.6369 0.7303 0.1639
F ×4 at 0.7700 0.0121 0.4237
Volume 119.9 Å³ per formula unit, formation energy -1884 kJ/mol

---

### LiAlH2
Space group I4_1/amd (No. 141), 32 atoms in the conventional cell, origin choice 2
Cell: a = 5.810 Å, c = 9.033 Å
Li ×8 at 0.7500 0.2500 0.2500
Al ×8 at 0.2500 0.7500 0.2500
H ×16 at 0.2534 0.0034 0.1250
Volume 38.1 Å³ per formula unit, formation energy 2 kJ/mol

---

### H6TeO6
Space group P1 (No. 1), 13 atoms in the conventional cell
Cell: a = 5.443 Å, b = 5.571 Å, c = 5.587 Å, α = 118.25 °, β = 118.75 °, γ = 91.60 °
Te ×1 at 0.9932 0.0131 0.0023
H ×1 at 0.3854 0.2363 0.5728
H ×1 at 0.6124 0.2261 0.0120
H ×1 at 0.7917 0.7716 0.1638
H ×1 at 0.6226 0.6357 0.4332
H ×1 at 0.3373 0.7621 0.9349
H ×1 at 0.1845 0.3732 0.9469
O ×1 at 0.1836 0.2404 0.4652
O ×1 at 0.7489 0.2474 0.9519
O ×1 at 0.7030 0.7706 0.9641
O ×1 at 0.8087 0.7788 0.5384
O ×1 at 0.2473 0.7875 0.0561
O ×1 at 0.2771 0.2614 0.0348
Volume 123.5 Å³ per formula unit, formation energy -1316 kJ/mol

---

### Ca2Cu
Space group Pnma (No. 62), 12 atoms in the conventional cell
Cell: a = 6.074 Å, b = 4.155 Å, c = 14.479 Å
Ca ×4 at 0.6321 0.7500 0.3329
Ca ×4 at 0.8676 0.7500 0.5930
Cu ×4 at 0.8896 0.7500 0.9837
Volume 91.4 Å³ per formula unit, formation energy -17 kJ/mol